## Crystal structures (calculated, from a machine-learned potential, ±1.2 kcal/mol per atom)

EuZr6P9O36
Space group P-3c1 (No. 165), 104 atoms in the conventional cell
Cell: a = 8.812 Å, c = 22.712 Å
Eu ×2; neighbours 6 O at 2.37 Å
Zr ×4; neighbours 6 O at 2.04–2.09 Å
Zr ×4; neighbours 6 O at 1.99–2.20 Å
Zr ×4; neighbours 6 O at 2.04–2.08 Å
P ×6; neighbours 4 O at 1.50–1.54 Å
P ×12; neighbours 4 O at 1.51–1.57 Å
O ×12; neighbours 1 P at 1.51 Å, 1 Zr at 2.08 Å
O ×12; neighbours 1 P at 1.50 Å, 1 Zr at 2.04 Å
O ×12; neighbours 1 P at 1.52 Å, 1 Zr at 2.09 Å
O ×12; neighbours 1 P at 1.54 Å, 1 Zr at 1.99 Å
O ×12; neighbours 1 P at 1.57 Å, 1 Zr at 2.20 Å, 1 Eu at 2.37 Å
O ×12; neighbours 1 P at 1.52 Å, 1 Zr at 2.04 Å
Volume 763.7 Å³ per formula unit, formation energy -3693 kcal/mol

---

TmCo3
Space group R-3m (No. 166), 36 atoms in the conventional cell
Cell: a = 4.960 Å, c = 24.083 Å
Tm ×6; neighbours 12 Co at 2.85–3.03 Å, 4 Tm at 3.13–3.38 Å
Tm ×3; neighbours 18 Co at 2.86–3.17 Å, 2 Tm at 3.38 Å
Co ×18; neighbours 7 Co at 2.43–2.50 Å, 5 Tm at 2.85–3.17 Å
Co ×6; neighbours 9 Co at 2.43–2.86 Å, 3 Tm at 2.86 Å
Co ×3; neighbours 6 Co at 2.50 Å, 6 Tm at 2.93 Å
Volume 57.0 Å³ per formula unit, formation energy -18 kcal/mol

---

Li2PtH32C12O2
Space group Pbca (No. 61), 392 atoms in the conventional cell
Cell: a = 13.940 Å, b = 15.860 Å, c = 14.386 Å
Li ×8; neighbours 1 O at 1.99 Å, 4 C at 2.41–2.49 Å, 2 Pt at 2.58–2.61 Å
Li ×8; neighbours 1 O at 2.02 Å, 4 C at 2.38–2.49 Å, 2 Pt at 2.59–2.61 Å
H ×8; neighbours 1 C at 1.10 Å
H ×8; neighbours 1 C at 1.10 Å
H ×8; neighbours 1 C at 1.10 Å
H ×8; neighbours 1 C at 1.10 Å
H ×8; neighbours 1 C at 1.10 Å
H ×8; neighbours 1 C at 1.11 Å
H ×8; neighbours 1 C at 1.11 Å
H ×8; neighbours 1 C at 1.10 Å
H ×8; neighbours 1 C at 1.10 Å
H ×8; neighbours 1 C at 1.10 Å
H ×8; neighbours 1 C at 1.10 Å
H ×8; neighbours 1 C at 1.09 Å
H ×8; neighbours 1 C at 1.09 Å
H ×8; neighbours 1 C at 1.09 Å
H ×8; neighbours 1 C at 1.09 Å
H ×8; neighbours 1 C at 1.09 Å
H ×8; neighbours 1 C at 1.09 Å
H ×8; neighbours 1 C at 1.09 Å
H ×8; neighbours 1 C at 1.09 Å
H ×8; neighbours 1 C at 1.09 Å
H ×8; neighbours 1 C at 1.09 Å
H ×8; neighbours 1 C at 1.09 Å
H ×8; neighbours 1 C at 1.09 Å
H ×8; neighbours 1 C at 1.09 Å
H ×8; neighbours 1 C at 1.09 Å
H ×8; neighbours 1 C at 1.09 Å
H ×8; neighbours 1 C at 1.09 Å
H ×8; neighbours 1 C at 1.09 Å
H ×8; neighbours 1 C at 1.09 Å
H ×8; neighbours 1 C at 1.09 Å
H ×8; neighbours 1 C at 1.09 Å
H ×8; neighbours 1 C at 1.09 Å
Pt ×8; neighbours 4 C at 2.12 Å, 4 Li at 2.58–2.61 Å, 1 Pt at 3.33 Å
C ×8; neighbours 2 H at 1.09 Å, 1 O at 1.43 Å, 1 C at 1.51 Å
C ×8; neighbours 3 H at 1.09 Å, 1 C at 1.51 Å
C ×8; neighbours 2 H at 1.09 Å, 1 O at 1.43 Å, 1 C at 1.52 Å
C ×8; neighbours 3 H at 1.09 Å, 1 C at 1.52 Å
C ×8; neighbours 2 H at 1.09 Å, 1 O at 1.43 Å, 1 C at 1.51 Å
C ×8; neighbours 3 H at 1.09 Å, 1 C at 1.51 Å
C ×8; neighbours 2 H at 1.09 Å, 1 O at 1.44 Å, 1 C at 1.51 Å
C ×8; neighbours 3 H at 1.09 Å, 1 C at 1.51 Å
C ×8; neighbours 3 H at 1.10 Å, 1 Pt at 2.13 Å, 2 Li at 2.38–2.41 Å
C ×8; neighbours 3 H at 1.10 Å, 1 Pt at 2.12 Å, 2 Li at 2.41–2.43 Å
C ×8; neighbours 3 H at 1.10 Å, 1 Pt at 2.12 Å, 2 Li at 2.47–2.49 Å
C ×8; neighbours 3 H at 1.09 Å, 1 Pt at 2.12 Å, 2 Li at 2.43–2.49 Å
O ×8; neighbours 2 C at 1.43 Å, 1 Li at 1.99 Å
O ×8; neighbours 2 C at 1.43 Å, 1 Li at 2.02 Å
Volume 397.6 Å³ per formula unit, formation energy -280 kcal/mol


## Crystal structure (±0.7 kcal/mol per atom)

### Li4Co3MnO8
Space group P-1 (No. 2), 16 atoms in the conventional cell
Cell: a = 4.953 Å, b = 5.601 Å, c = 5.687 Å, α = 60.53 °, β = 74.71 °, γ = 73.66 °
Li ×2 at 0.4945 0.7458 0.2580
Li ×2 at 0.4994 0.7545 0.7373
Mn ×1 at 0.0000 0.5000 0.0000
Co ×1 at 0.0000 0.0000 0.0000
Co ×1 at 0.0000 0.0000 0.5000
Co ×1 at 0.0000 0.5000 0.5000
O ×2 at 0.7808 0.8735 0.8628
O ×2 at 0.7856 0.8727 0.3624
O ×2 at 0.7636 0.3602 0.3956
O ×2 at 0.7808 0.3726 0.8630
Volume 130.3 Å³ per formula unit, formation energy -682 kcal/mol